Crystal structure (computed, from a machine-learned potential, ±3 kJ/mol per atom)

Zn3Fe3As4O16
Space group P2_1/c (No. 14), 52 atoms in the conventional cell
Cell: a = 8.425 Å, b = 5.251 Å, c = 15.499 Å, β = 109.67 °
Zn ×4 at 0.2254 0.5874 0.7263; neighbours 4 O at 1.88–2.09 Å
Zn ×2 at 0.5000 0.5000 0.0000; neighbours 6 O at 2.06–2.12 Å
Fe ×4 at 0.2785 0.4559 0.1221; neighbours 6 O at 2.01–2.28 Å
Fe ×2 at 0.0000 0.0000 0.0000; neighbours 4 O at 2.00 Å
As ×4 at 0.4629 0.0104 0.8553; neighbours 4 O at 1.65–1.71 Å
As ×4 at 0.0795 0.4724 0.8934; neighbours 4 O at 1.64–1.73 Å
O ×4 at 0.6877 0.4436 0.7479; neighbours 1 As at 1.71 Å, 1 Zn at 2.00 Å, 1 Fe at 2.01 Å
O ×4 at 0.7526 0.9192 0.5126; neighbours 1 As at 1.68 Å, 1 Fe at 2.02 Å, 1 Zn at 2.11 Å
O ×4 at 0.1114 0.4231 0.7959; neighbours 1 As at 1.64 Å, 1 Zn at 1.88 Å
O ×4 at 0.3537 0.4108 0.6579; neighbours 1 As at 1.71 Å, 1 Zn at 1.98 Å, 1 Fe at 2.04 Å
O ×4 at 0.9736 0.7622 0.4018; neighbours 1 As at 1.68 Å, 2 Fe at 2.01–2.27 Å
O ×4 at 0.4096 0.6700 0.4285; neighbours 1 As at 1.65 Å, 1 Zn at 2.06 Å
O ×4 at 0.9302 0.2499 0.8964; neighbours 1 As at 1.73 Å, 2 Fe at 2.00–2.28 Å, 1 Zn at 2.09 Å
O ×4 at 0.5109 0.6734 0.1255; neighbours 1 As at 1.69 Å, 1 Zn at 2.12 Å, 1 Fe at 2.25 Å
Volume 322.8 Å³ per formula unit, formation energy -4002 kJ/mol